Crystal structures (calculated, ±0.7 kcal/mol per atom)

### LiFeP2O7
Space group P1 (No. 1), 88 atoms in the conventional cell
Cell: a = 9.490 Å, b = 9.596 Å, c = 10.788 Å, α = 90.16 °, β = 100.67 °, γ = 90.46 °
Li: neighbours 3 to 5 O at 1.78–2.46 Å
Fe: neighbours 5 to 6 O at 1.88–2.29 Å
P: neighbours 4 O at 1.46–1.60 Å
O: neighbours 1 to 2 P at 1.46–1.60 Å, 0 to 2 Li at 1.78–2.46 Å, 0 to 2 Fe at 1.88–2.29 Å
Volume 120.7 Å³ per formula unit, formation energy -594 kcal/mol

### Li3Fe2P3O12
Space group C2/m (No. 12), 80 atoms in the conventional cell
Cell: a = 7.991 Å, b = 5.299 Å, c = 18.531 Å, β = 90.45 °
Li ×4; neighbours 4 O at 1.87–2.06 Å
Li ×4; neighbours 4 O at 1.90–2.08 Å
Li ×4; neighbours 6 O at 2.00–2.22 Å
Fe ×4; neighbours 6 O at 1.89–2.11 Å
Fe ×2; neighbours 6 O at 1.92–2.08 Å
Fe ×2; neighbours 6 O at 1.96–2.03 Å
P ×4; neighbours 4 O at 1.49–1.56 Å
P ×4; neighbours 4 O at 1.50–1.56 Å
P ×4; neighbours 4 O at 1.51–1.57 Å
O ×8; neighbours 1 P at 1.56 Å, 1 Fe at 2.03 Å, 2 Li at 2.06–2.19 Å
O ×8; neighbours 1 P at 1.56 Å, 1 Fe at 2.01 Å, 2 Li at 2.08–2.22 Å
O ×4; neighbours 1 P at 1.52 Å, 1 Fe at 1.89 Å
O ×4; neighbours 1 P at 1.51 Å, 1 Fe at 1.92 Å
O ×4; neighbours 1 P at 1.54 Å, 1 Fe at 1.96 Å, 1 Li at 1.99 Å
O ×4; neighbours 1 P at 1.53 Å, 1 Li at 2.00 Å, 1 Fe at 2.00 Å
O ×8; neighbours 1 P at 1.57 Å, 2 Fe at 2.08–2.11 Å
O ×4; neighbours 1 P at 1.49 Å, 2 Li at 1.90–2.00 Å
O ×4; neighbours 1 P at 1.50 Å, 2 Li at 1.87–2.01 Å
Volume 196.2 Å³ per formula unit, formation energy -1107 kcal/mol

### Li6Fe5P8O28
Space group P-1 (No. 2), 94 atoms in the conventional cell
Cell: a = 9.066 Å, b = 10.328 Å, c = 12.933 Å, α = 87.89 °, β = 73.08 °, γ = 66.25 °
Li ×2; neighbours 3 O at 1.89–2.08 Å
Li ×2; neighbours 4 O at 1.90–2.09 Å
Li ×2; neighbours 4 O at 1.95–2.18 Å
Li ×1; neighbours 4 O at 2.04–2.18 Å
Li ×2; neighbours 4 O at 1.83–2.28 Å
Li ×2; neighbours 4 O at 1.95–2.06 Å
Li ×1; neighbours 6 O at 1.96–2.45 Å
Fe ×2; neighbours 6 O at 2.03–2.21 Å
Fe ×2; neighbours 6 O at 2.00–2.56 Å
Fe ×2; neighbours 6 O at 2.00–2.55 Å
Fe ×2; neighbours 6 O at 2.05–2.42 Å
Fe ×2; neighbours 6 O at 2.04–2.22 Å
P ×2; neighbours 4 O at 1.50–1.59 Å
P ×2; neighbours 4 O at 1.50–1.62 Å
P ×2; neighbours 4 O at 1.49–1.61 Å
P ×2; neighbours 4 O at 1.51–1.57 Å
P ×2; neighbours 4 O at 1.49–1.62 Å
P ×2; neighbours 4 O at 1.51–1.59 Å
P ×2; neighbours 4 O at 1.52–1.59 Å
P ×2; neighbours 4 O at 1.49–1.59 Å
O ×2; neighbours 1 P at 1.52 Å, 2 Li at 2.06–2.18 Å, 1 Fe at 2.12 Å
O ×2; neighbours 1 P at 1.55 Å, 2 Li at 1.95–2.09 Å, 1 Fe at 2.42 Å
O ×2; neighbours 1 P at 1.55 Å, 2 Li at 2.08–2.28 Å, 1 Fe at 2.10 Å
O ×2; neighbours 1 P at 1.53 Å, 2 Fe at 2.05–2.12 Å
O ×2; neighbours 1 P at 1.52 Å, 1 Li at 1.99 Å, 1 Fe at 2.10 Å
O ×2; neighbours 1 P at 1.52 Å, 1 Fe at 2.00 Å, 1 Li at 2.18 Å
O ×2; neighbours 2 P at 1.57–1.59 Å
O ×2; neighbours 1 P at 1.51 Å, 1 Li at 1.95 Å, 1 Fe at 2.05 Å
O ×2; neighbours 2 P at 1.59–1.62 Å
O ×2; neighbours 1 P at 1.51 Å, 1 Fe at 2.03 Å, 1 Li at 2.04 Å
O ×2; neighbours 1 P at 1.49 Å, 1 Fe at 2.05 Å
O ×2; neighbours 1 P at 1.51 Å, 1 Li at 1.95 Å, 1 Fe at 2.21 Å
O ×2; neighbours 1 P at 1.51 Å, 2 Fe at 2.10–2.17 Å
O ×2; neighbours 2 P at 1.59–1.61 Å
O ×2; neighbours 1 P at 1.52 Å, 1 Li at 1.90 Å, 1 Fe at 2.00 Å
O ×2; neighbours 1 P at 1.53 Å, 2 Fe at 2.15–2.19 Å
O ×2; neighbours 1 P at 1.49 Å, 1 Li at 1.96 Å, 1 Fe at 2.10 Å
O ×2; neighbours 1 P at 1.52 Å, 2 Fe at 2.14–2.18 Å
O ×2; neighbours 1 P at 1.55 Å, 2 Li at 1.95–2.25 Å, 2 Fe at 2.32–2.56 Å
O ×2; neighbours 2 P at 1.59–1.62 Å
O ×2; neighbours 1 P at 1.50 Å, 1 Fe at 2.15 Å, 1 Li at 2.45 Å
O ×2; neighbours 1 P at 1.49 Å, 1 Fe at 2.04 Å, 1 Li at 2.14 Å
O ×2; neighbours 1 P at 1.52 Å, 2 Li at 1.96–2.09 Å, 1 Fe at 2.55 Å
O ×2; neighbours 1 P at 1.52 Å, 1 Li at 1.83 Å, 1 Fe at 2.00 Å
O ×2; neighbours 1 P at 1.51 Å, 1 Li at 1.99 Å, 1 Fe at 2.03 Å
O ×2; neighbours 1 P at 1.54 Å, 2 Fe at 2.05 Å
O ×2; neighbours 1 P at 1.50 Å, 1 Li at 1.89 Å, 1 Fe at 2.22 Å
O ×2; neighbours 1 P at 1.52 Å, 2 Li at 2.05–2.10 Å, 1 Fe at 2.10 Å
Volume 528.0 Å³ per formula unit, formation energy -2587 kcal/mol

### LiFePO4
Space group Pnma (No. 62), 28 atoms in the conventional cell
Cell: a = 10.078 Å, b = 6.142 Å, c = 4.714 Å
Li ×4; neighbours 6 O at 1.98–2.31 Å
Fe ×4; neighbours 6 O at 2.10–2.19 Å
P ×4; neighbours 4 O at 1.53–1.57 Å
O ×4; neighbours 1 P at 1.57 Å, 1 Li at 1.98 Å, 2 Fe at 2.10 Å
O ×4; neighbours 1 P at 1.55 Å, 2 Fe at 2.13 Å, 1 Li at 2.30 Å
O ×8; neighbours 1 P at 1.53 Å, 2 Li at 2.08–2.31 Å, 1 Fe at 2.19 Å
Volume 72.9 Å³ per formula unit, formation energy -374 kcal/mol

### Li3FeP2O8
Space group P3 (No. 143), 42 atoms in the conventional cell
Cell: a = 8.297 Å, c = 7.086 Å
Li ×3; neighbours 4 O at 1.96–2.02 Å
Li ×1; neighbours 3 O at 1.93 Å
Li ×1; neighbours 6 O at 2.09–2.27 Å
Li ×3; neighbours 4 O at 1.93–2.08 Å
Li ×1; neighbours 6 O at 2.14–2.24 Å
Fe ×1; neighbours 6 O at 1.97–2.12 Å
Fe ×1; neighbours 6 O at 1.91–2.10 Å
Fe ×1; neighbours 6 O at 1.91–2.09 Å
P ×3; neighbours 4 O at 1.51–1.55 Å
P ×3; neighbours 4 O at 1.51–1.55 Å
O ×3; neighbours 1 P at 1.55 Å, 2 Li at 1.93–2.08 Å, 1 Fe at 2.12 Å
O ×3; neighbours 1 P at 1.53 Å, 3 Li at 1.96–2.09 Å
O ×3; neighbours 1 P at 1.51 Å, 1 Fe at 1.91 Å
O ×3; neighbours 1 P at 1.55 Å, 2 Li at 1.93–2.27 Å, 1 Fe at 2.10 Å
O ×3; neighbours 1 P at 1.55 Å, 1 Fe at 1.97 Å, 1 Li at 2.01 Å
O ×3; neighbours 1 P at 1.55 Å, 2 Li at 1.98–2.24 Å, 1 Fe at 2.09 Å
O ×3; neighbours 1 P at 1.53 Å, 3 Li at 1.96–2.14 Å
O ×3; neighbours 1 P at 1.51 Å, 1 Fe at 1.91 Å
Volume 140.8 Å³ per formula unit, formation energy -798 kcal/mol
Same arrangement of atoms: Li3CrP2O8

### LiFePO4
Space group Cmcm (No. 63), 28 atoms in the conventional cell
Cell: a = 5.580 Å, b = 8.154 Å, c = 6.198 Å
Li ×4; neighbours 6 O at 2.00–2.21 Å
Fe ×4; neighbours 4 O at 1.95–2.17 Å
P ×4; neighbours 4 O at 1.53 Å
O ×8; neighbours 1 P at 1.54 Å, 1 Fe at 2.17 Å, 2 Li at 2.21 Å
O ×8; neighbours 1 P at 1.53 Å, 1 Fe at 1.95 Å, 1 Li at 2.00 Å
Volume 70.5 Å³ per formula unit, formation energy -372 kcal/mol

### Li3FeP2O8
Space group P2_1/c (No. 14), 56 atoms in the conventional cell
Cell: a = 4.851 Å, b = 17.580 Å, c = 7.700 Å, β = 125.91 °
Li ×4; neighbours 4 O at 1.96–2.14 Å
Li ×4; neighbours 5 O at 1.97–2.21 Å
Li ×4; neighbours 5 O at 1.94–2.29 Å
Fe ×4; neighbours 6 O at 1.97–2.06 Å
P ×4; neighbours 4 O at 1.50–1.56 Å
P ×4; neighbours 4 O at 1.50–1.56 Å
O ×4; neighbours 1 P at 1.56 Å, 1 Fe at 2.02 Å, 2 Li at 2.20 Å
O ×4; neighbours 1 P at 1.50 Å, 3 Li at 1.96–2.29 Å
O ×4; neighbours 1 P at 1.54 Å, 1 Fe at 1.97 Å, 1 Li at 2.11 Å
O ×4; neighbours 1 P at 1.55 Å, 1 Fe at 2.01 Å, 1 Li at 2.03 Å
O ×4; neighbours 1 P at 1.54 Å, 1 Fe at 1.97 Å, 1 Li at 2.06 Å
O ×4; neighbours 1 P at 1.50 Å, 2 Li at 1.94–1.97 Å
O ×4; neighbours 1 P at 1.56 Å, 1 Fe at 2.06 Å, 2 Li at 2.06–2.14 Å
O ×4; neighbours 1 P at 1.56 Å, 1 Fe at 2.06 Å, 2 Li at 2.07–2.12 Å
Volume 133.0 Å³ per formula unit, formation energy -800 kcal/mol

### Li2FePO5
Space group P2_1/c (No. 14), 72 atoms in the conventional cell
Cell: a = 12.922 Å, b = 5.006 Å, c = 12.666 Å, β = 118.14 °
Li ×4; neighbours 5 O at 1.93–2.46 Å
Li ×4; neighbours 4 O at 1.90–2.19 Å
Li ×4; neighbours 5 O at 2.02–2.12 Å
Li ×4; neighbours 4 O at 1.90–2.11 Å
Fe ×4; neighbours 6 O at 1.86–2.17 Å
Fe ×4; neighbours 5 O at 1.87–2.02 Å
P ×4; neighbours 4 O at 1.52–1.55 Å
P ×4; neighbours 4 O at 1.52–1.55 Å
O ×4; neighbours 1 P at 1.54 Å, 1 Li at 1.96 Å, 1 Fe at 2.11 Å
O ×4; neighbours 2 Fe at 1.86 Å, 2 Li at 1.90–2.08 Å
O ×4; neighbours 1 P at 1.52 Å, 2 Li at 2.07–2.19 Å, 1 Fe at 2.17 Å
O ×4; neighbours 1 P at 1.54 Å, 1 Li at 1.93 Å, 1 Fe at 1.98 Å
O ×4; neighbours 1 P at 1.55 Å, 2 Li at 1.97–2.11 Å, 1 Fe at 2.02 Å
O ×4; neighbours 1 P at 1.54 Å, 2 Li at 1.95–2.12 Å, 1 Fe at 2.13 Å
O ×4; neighbours 1 P at 1.53 Å, 1 Fe at 2.00 Å, 1 Li at 2.02 Å
O ×4; neighbours 1 P at 1.52 Å, 2 Li at 1.90–2.09 Å
O ×4; neighbours 2 Fe at 1.87 Å, 3 Li at 1.95–2.41 Å
O ×4; neighbours 1 P at 1.55 Å, 2 Li at 1.99–2.46 Å, 1 Fe at 1.99 Å
Volume 90.3 Å³ per formula unit, formation energy -486 kcal/mol